## Relaxed crystal structures (computed, ±1.2 kcal/mol per atom)

FeBiAsO
Space group P4/nmm (No. 129), 8 atoms in the conventional cell, origin choice 2
Cell: a = 3.872 Å, c = 8.925 Å
Fe ×2 at 0.2500 0.7500 0.5000; neighbours 4 As at 2.40 Å, 4 Fe at 2.74 Å
Bi ×2 at 0.7500 0.7500 0.8581; neighbours 4 O at 2.31 Å, 4 As at 3.26 Å
As ×2 at 0.7500 0.7500 0.3401; neighbours 4 Fe at 2.40 Å, 4 Bi at 3.26 Å
O ×2 at 0.2500 0.7500 0.0000; neighbours 4 Bi at 2.31 Å
Volume 66.9 Å³ per formula unit, formation energy -40 kcal/mol

PtN2F6
Space group Fm-3m (No. 225), 36 atoms in the conventional cell
Cell: a = 8.641 Å
Pt ×4 at 0.5000 0.0000 0.0000; neighbours 6 F at 1.85 Å
N ×8 at 0.2500 0.7500 0.7500
F ×24 at 0.7137 0.0000 0.0000; neighbours 1 Pt at 1.85 Å
Volume 161.3 Å³ per formula unit, formation energy 83 kcal/mol

CaNiIn2
Space group Cmcm (No. 63), 16 atoms in the conventional cell
Cell: a = 4.289 Å, b = 10.418 Å, c = 7.507 Å
Ca ×4 at 0.0000 0.4384 0.7500; neighbours 3 Ni at 2.92–3.14 Å, 10 In at 3.26–3.41 Å, 4 Ca at 3.97–4.29 Å
In ×8 at 0.0000 0.1495 0.9471; neighbours 3 Ni at 2.66–2.70 Å, 4 In at 2.96–3.21 Å, 5 Ca at 3.26–3.41 Å
Ni ×4 at 0.5000 0.2186 0.7500; neighbours 6 In at 2.66–2.70 Å, 3 Ca at 2.92–3.14 Å
Volume 83.9 Å³ per formula unit, formation energy -39 kcal/mol

Co3MnN3
Space group P2_1/m (No. 11), 14 atoms in the conventional cell
Cell: a = 5.798 Å, b = 3.836 Å, c = 6.264 Å, β = 107.53 °
Mn ×2 at 0.5951 0.2500 0.8634; neighbours 3 N at 1.88–1.92 Å, 2 Co at 2.66 Å
Co ×2 at 0.8105 0.7500 0.6586; neighbours 4 N at 1.90–1.99 Å, 2 Co at 2.52 Å
Co ×2 at 0.2855 0.7500 0.6684; neighbours 4 N at 1.88–1.96 Å, 2 Mn at 2.66 Å
Co ×2 at 0.9335 0.7500 0.1392; neighbours 5 N at 1.91–2.10 Å, 2 Co at 2.52 Å
N ×2 at 0.7485 0.2500 0.6390; neighbours 4 Co at 1.88–1.95 Å, 1 Mn at 1.88 Å
N ×2 at 0.2725 0.2500 0.6740; neighbours 1 Mn at 1.89 Å, 4 Co at 1.91–1.99 Å
N ×2 at 0.8901 0.2500 0.1086; neighbours 5 Co at 1.90–2.10 Å, 1 Mn at 1.92 Å
Volume 66.4 Å³ per formula unit, formation energy 28 kcal/mol

Co3P4O16
Space group P2_1 (No. 4), 46 atoms in the conventional cell
Cell: a = 8.658 Å, b = 7.307 Å, c = 9.054 Å, β = 111.64 °
Co ×2 at 0.4982 0.9716 0.7560; neighbours 6 O at 1.84–2.13 Å
Co ×2 at 0.9969 0.5026 0.7422; neighbours 6 O at 1.83–2.01 Å
Co ×2 at 0.4266 0.8862 0.2397; neighbours 5 O at 1.76–2.18 Å
P ×2 at 0.3340 0.2856 0.9143; neighbours 4 O at 1.51–1.55 Å
P ×2 at 0.1410 0.8038 0.5841; neighbours 4 O at 1.51–1.55 Å
P ×2 at 0.3422 0.2157 0.4262; neighbours 4 O at 1.50–1.56 Å
P ×2 at 0.8599 0.1920 0.9202; neighbours 4 O at 1.53–1.56 Å
O ×2 at 0.8429 0.8587 0.1171; neighbours 1 P at 1.55 Å, 1 Co at 1.83 Å
O ×2 at 0.1656 0.1470 0.3985; neighbours 1 P at 1.54 Å, 1 Co at 1.84 Å
O ×2 at 0.6591 0.5969 0.1505; neighbours 1 P at 1.51 Å, 1 Co at 2.06 Å
O ×2 at 0.6747 0.1590 0.8889; neighbours 1 P at 1.54 Å, 2 Co at 2.03–2.07 Å
O ×2 at 0.3490 0.4027 0.3594; neighbours 1 P at 1.50 Å, 1 Co at 2.03 Å
O ×2 at 0.0295 0.6882 0.9035; neighbours 1 P at 1.53 Å, 1 Co at 1.94 Å
O ×2 at 0.9729 0.3136 0.5938; neighbours 1 P at 1.55 Å, 1 Co at 1.88 Å
O ×2 at 0.0512 0.9555 0.6414; neighbours 1 P at 1.55 Å
O ×2 at 0.0512 0.5402 0.1346; neighbours 1 P at 1.53 Å
O ×2 at 0.4303 0.0762 0.3602; neighbours 1 P at 1.52 Å, 1 Co at 1.76 Å
O ×2 at 0.1445 0.6169 0.6630; neighbours 1 P at 1.54 Å, 1 Co at 1.88 Å
O ×2 at 0.1570 0.8766 0.1705; neighbours 1 P at 1.56 Å, 2 Co at 2.01–2.18 Å
O ×2 at 0.4411 0.2085 0.6090; neighbours 1 P at 1.56 Å, 2 Co at 1.93–2.13 Å
O ×2 at 0.5736 0.9294 0.1472; neighbours 1 P at 1.54 Å, 1 Co at 1.79 Å
O ×2 at 0.6813 0.3444 0.3956; neighbours 1 P at 1.51 Å, 1 Co at 1.89 Å
O ×2 at 0.4178 0.2876 0.0968; neighbours 1 P at 1.54 Å, 1 Co at 1.84 Å
Volume 266.2 Å³ per formula unit, formation energy -866 kcal/mol

Hg2N2O3
Space group P4_32_12 (No. 96), 140 atoms in the conventional cell
Cell: a = 15.352 Å, c = 9.009 Å
Hg ×4 at 0.5649 0.4351 0.2500; neighbours 2 N at 2.03 Å
Hg ×4 at 0.4107 0.4107 0.0000; neighbours 2 N at 2.05 Å
Hg ×8 at 0.3942 0.9677 0.5755; neighbours 2 N at 2.04 Å
Hg ×8 at 0.3864 0.3243 0.3354; neighbours 2 N at 2.05 Å, 1 O at 2.73 Å
Hg ×8 at 0.9706 0.7408 0.6664; neighbours 2 N at 2.04 Å
Hg ×8 at 0.1785 0.3219 0.4095; neighbours 2 N at 2.04 Å
N ×4 at 0.7450 0.7450 0.5000; neighbours 3 O at 1.24–1.26 Å
N ×8 at 0.3502 0.4747 0.8288; neighbours 4 Hg at 2.03–2.05 Å
N ×4 at 0.7980 0.2020 0.7500; neighbours 4 Hg at 2.04 Å
N ×8 at 0.6396 0.9290 0.2059; neighbours 4 Hg at 2.04 Å
N ×8 at 0.1372 0.5426 0.5658; neighbours 3 O at 1.25 Å
N ×8 at 0.3308 0.5400 0.3465; neighbours 3 O at 1.24–1.26 Å
O ×8 at 0.1433 0.5952 0.6713; neighbours 1 N at 1.25 Å
O ×8 at 0.7564 0.1869 0.1505; neighbours 1 N at 1.26 Å
O ×8 at 0.3875 0.7013 0.1286; neighbours 1 N at 1.24 Å
O ×8 at 0.9861 0.3051 0.7959; neighbours 1 N at 1.25 Å, 1 Hg at 2.73 Å
O ×4 at 0.6981 0.3019 0.2500; neighbours 1 N at 1.24 Å
O ×8 at 0.9266 0.4535 0.9797; neighbours 1 N at 1.25 Å
O ×8 at 0.5128 0.3946 0.5779; neighbours 1 N at 1.26 Å
O ×8 at 0.3003 0.4915 0.2458; neighbours 1 N at 1.26 Å
Volume 106.2 Å³ per formula unit, formation energy -5 kcal/mol

LiInP2O7
Space group P2_1 (No. 4), 22 atoms in the conventional cell
Cell: a = 4.883 Å, b = 8.394 Å, c = 7.059 Å, β = 109.80 °
Li ×2 at 0.8114 0.3894 0.3315; neighbours 4 O at 1.96–2.03 Å
In ×2 at 0.2176 0.2483 0.7330; neighbours 6 O at 2.08–2.17 Å
P ×2 at 0.5953 0.0675 0.4689; neighbours 4 O at 1.51–1.60 Å
P ×2 at 0.8014 0.4613 0.9230; neighbours 4 O at 1.50–1.61 Å
O ×2 at 0.7902 0.2134 0.5076; neighbours 1 P at 1.52 Å, 1 Li at 1.96 Å, 1 In at 2.17 Å
O ×2 at 0.2348 0.4129 0.5052; neighbours 1 P at 1.52 Å, 1 Li at 2.02 Å, 1 In at 2.14 Å
O ×2 at 0.4033 0.0848 0.2363; neighbours 2 P at 1.60 Å
O ×2 at 0.9283 0.9351 0.1293; neighbours 1 P at 1.50 Å, 1 In at 2.09 Å
O ×2 at 0.8646 0.5433 0.1245; neighbours 1 P at 1.51 Å, 1 Li at 2.03 Å, 1 In at 2.10 Å
O ×2 at 0.3637 0.8082 0.0803; neighbours 1 P at 1.51 Å, 1 In at 2.08 Å
O ×2 at 0.6093 0.5655 0.4110; neighbours 1 P at 1.51 Å, 1 Li at 1.96 Å, 1 In at 2.16 Å
Volume 136.1 Å³ per formula unit, formation energy -631 kcal/mol

K4Zn2Sn21
Space group Ama2 (No. 40), 108 atoms in the conventional cell
Cell: a = 12.012 Å, b = 16.977 Å, c = 16.993 Å
K ×4 at 0.7500 0.1285 0.3853; neighbours 8 Sn at 3.82–4.15 Å
K ×4 at 0.0000 0.0000 0.9797; neighbours 10 Sn at 3.79–4.25 Å
K ×4 at 0.7500 0.8859 0.6303; neighbours 8 Sn at 3.82–4.14 Å
K ×4 at 0.7500 0.2474 0.7498; neighbours 20 Sn at 3.75–4.17 Å
Zn ×4 at 0.0000 0.0000 0.5017; neighbours 4 Sn at 2.66 Å
Zn ×4 at 0.2500 0.1239 0.8744; neighbours 4 Sn at 2.64 Å
Sn ×8 at 0.9319 0.9334 0.2534; neighbours 4 Sn at 2.79–2.83 Å, 1 K at 3.84 Å
Sn ×8 at 0.5673 0.0684 0.7492; neighbours 4 Sn at 2.83 Å, 2 K at 3.75–4.16 Å
Sn ×8 at 0.5703 0.2497 0.5663; neighbours 4 Sn at 2.81–2.83 Å, 1 K at 3.79 Å
Sn ×8 at 0.9342 0.7525 0.4318; neighbours 4 Sn at 2.81–2.83 Å, 1 K at 3.80 Å
Sn ×8 at 0.8689 0.9113 0.4122; neighbours 1 Zn at 2.66 Å, 3 Sn at 2.83–2.86 Å, 3 K at 3.98–4.17 Å
Sn ×8 at 0.0575 0.3065 0.6935; neighbours 4 Sn at 2.82–2.85 Å, 3 K at 3.95–4.15 Å
Sn ×4 at 0.7500 0.9607 0.1526; neighbours 4 Sn at 2.82–2.84 Å, 3 K at 3.98–4.25 Å
Sn ×8 at 0.6306 0.0903 0.5903; neighbours 1 Zn at 2.66 Å, 3 Sn at 2.83–2.87 Å, 3 K at 3.82–4.07 Å
Sn ×8 at 0.4291 0.6882 0.3120; neighbours 1 Zn at 2.64 Å, 3 Sn at 2.83 Å, 3 K at 3.97–4.12 Å
Sn ×4 at 0.7500 0.0289 0.8470; neighbours 1 Zn at 2.64 Å, 3 Sn at 2.83–2.85 Å, 3 K at 3.79–4.06 Å
Sn ×4 at 0.7500 0.3501 0.5273; neighbours 1 Zn at 2.64 Å, 3 Sn at 2.83 Å, 3 K at 4.02–4.16 Å
Sn ×4 at 0.7500 0.6533 0.4598; neighbours 4 Sn at 2.82–2.85 Å, 3 K at 3.91–3.99 Å
Sn ×4 at 0.2500 0.3747 0.6246; neighbours 4 Sn at 2.83 Å
Volume 866.3 Å³ per formula unit, formation energy -105 kcal/mol